Crystal structures (computed, machine-learned potential, ±5 kJ/mol per atom)

### H4N2O3
Space group P-42_1m (No. 113), 18 atoms in the conventional cell
Cell: a = 5.599 Å, c = 4.737 Å
H ×8 at 0.3531 0.5254 0.3746; neighbours 1 N at 1.02 Å
N ×2 at 0.5000 0.5000 0.5000; neighbours 4 H at 1.02 Å
N ×2 at 0.5000 0.0000 0.0418; neighbours 3 O at 1.24–1.25 Å
O ×2 at 0.5000 0.0000 0.3034; neighbours 1 N at 1.24 Å
O ×4 at 0.8625 0.3625 0.0900; neighbours 1 N at 1.25 Å
Volume 74.3 Å³ per formula unit, formation energy -442 kJ/mol

### PmH
Space group P6_3mc (No. 186), 4 atoms in the conventional cell
Cell: a = 3.783 Å, c = 5.888 Å
Pm ×2 at 0.6667 0.3333 0.8852; neighbours 4 H at 2.27–2.33 Å
H ×2 at 0.6667 0.3333 0.4898; neighbours 4 Pm at 2.27–2.33 Å
Volume 36.5 Å³ per formula unit, formation energy -80 kJ/mol

### EuBiV2O8
Space group I-4m2 (No. 119), 24 atoms in the conventional cell
Cell: a = 7.253 Å, c = 6.375 Å
Eu ×2 at 0.5000 0.0000 0.2500; neighbours 8 O at 2.35–2.46 Å
V ×2 at 0.0000 0.5000 0.2500; neighbours 4 O at 1.71 Å
V ×2 at 0.5000 0.5000 0.5000; neighbours 4 O at 1.71 Å
Bi ×2 at 0.0000 0.0000 0.5000; neighbours 8 O at 2.37–2.49 Å
O ×8 at 0.1804 0.5000 0.0769; neighbours 1 V at 1.71 Å, 1 Bi at 2.37 Å, 1 Eu at 2.46 Å
O ×8 at 0.5000 0.6831 0.3298; neighbours 1 V at 1.71 Å, 1 Eu at 2.35 Å, 1 Bi at 2.49 Å
Volume 167.7 Å³ per formula unit, formation energy -2867 kJ/mol

### TbFeSi2
Space group Cmcm (No. 63), 16 atoms in the conventional cell
Cell: a = 3.980 Å, b = 16.533 Å, c = 3.966 Å
Tb ×4 at 0.0000 0.3932 0.7500; neighbours 11 Si at 3.04–3.46 Å, 4 Fe at 3.08–3.11 Å, 6 Tb at 3.97–4.05 Å
Fe ×4 at 0.5000 0.2513 0.7500; neighbours 4 Si at 2.25–2.28 Å, 4 Fe at 2.81 Å, 4 Tb at 3.08–3.11 Å
Si ×4 at 0.0000 0.0371 0.7500; neighbours 3 Si at 2.33–2.43 Å, 6 Tb at 3.04–3.10 Å
Si ×4 at 0.0000 0.1840 0.7500; neighbours 4 Fe at 2.25–2.28 Å, 1 Si at 2.43 Å, 5 Tb at 3.09–3.46 Å
Volume 65.2 Å³ per formula unit, formation energy -256 kJ/mol

### Rb3InO3
Space group P2_1/c (No. 14), 28 atoms in the conventional cell
Cell: a = 6.989 Å, b = 6.827 Å, c = 14.551 Å, β = 117.87 °
Rb ×4 at 0.2111 0.5378 0.3986; neighbours 5 O at 2.79–3.08 Å
Rb ×4 at 0.7420 0.9656 0.6190; neighbours 6 O at 2.77–3.59 Å
Rb ×4 at 0.3889 0.5812 0.6871; neighbours 5 O at 2.64–3.32 Å
In ×4 at 0.1685 0.1306 0.5849; neighbours 4 O at 2.03–2.12 Å
O ×4 at 0.4195 0.2575 0.5732; neighbours 1 In at 2.03 Å, 6 Rb at 2.79–3.32 Å
O ×4 at 0.1428 0.8316 0.5413; neighbours 2 In at 2.11 Å, 4 Rb at 2.64–3.59 Å
O ×4 at 0.8367 0.7048 0.7808; neighbours 1 In at 2.03 Å, 6 Rb at 2.77–3.16 Å
Volume 153.4 Å³ per formula unit, formation energy -1066 kJ/mol

### Rb2NaTlI6
Space group Fm-3m (No. 225), 40 atoms in the conventional cell
Cell: a = 11.918 Å
Rb ×8 at 0.7500 0.2500 0.7500; neighbours 12 I at 4.21 Å
Na ×4 at 0.0000 0.5000 0.5000; neighbours 6 I at 3.04 Å
Tl ×4 at 0.5000 0.5000 0.5000; neighbours 6 I at 2.92 Å
I ×24 at 0.7450 0.5000 0.5000; neighbours 1 Tl at 2.92 Å, 1 Na at 3.04 Å, 4 Rb at 4.21 Å
Volume 423.2 Å³ per formula unit, formation energy -997 kJ/mol


Crystal structure (±0.7 kcal/mol per atom)

Ga3Te
Space group Cm (No. 8), 8 atoms in the conventional cell
Cell: a = 6.221 Å, b = 5.212 Å, c = 6.155 Å, β = 119.36 °
Ga ×2 at 0.1860 0.5000 0.5406
Ga ×2 at 0.5775 0.5000 0.4865
Ga ×2 at 0.5366 0.0000 0.8798
Te ×2 at 0.2001 0.0000 0.0932
Volume 87.0 Å³ per formula unit, formation energy -6 kcal/mol